# Crystal structure (calculated, from a machine-learned potential, ±0.05 eV/atom)

### ZrAuGa
Space group P-6m2 (No. 187), 6 atoms in the conventional cell
Cell: a = 4.318 Å, c = 6.708 Å
Zr ×1 at 0.3333 0.6667 0.0000
Zr ×1 at 0.3333 0.6667 0.5000
Ga ×2 at 0.0000 0.0000 0.7156
Au ×2 at 0.6667 0.3333 0.2139
Volume 54.2 Å³ per formula unit, formation energy -0.694 eV/atom

* * *

# Crystal structure (±0.03 eV per atom)

MgCrO9
Space group P1 (No. 1), 22 atoms in the conventional cell
Cell: a = 4.844 Å, b = 7.363 Å, c = 10.895 Å, α = 78.90 °, β = 81.44 °, γ = 70.80 °
Mg ×1 at 0.9406 0.0479 0.9595; neighbours 6 O at 1.94–2.36 Å
Mg ×1 at 0.5949 0.8665 0.5494; neighbours 5 O at 1.92–2.50 Å
Cr ×1 at 0.4504 0.1959 0.7682; neighbours 5 O at 1.58–2.00 Å
Cr ×1 at 0.5805 0.8720 0.2332; neighbours 5 O at 1.58–2.52 Å
O ×1 at 0.3236 0.0744 0.8977; neighbours 1 Cr at 1.67 Å, 1 Mg at 1.94 Å
O ×1 at 0.6742 0.0207 0.1156; neighbours 1 Cr at 1.63 Å, 1 Mg at 2.00 Å
O ×1 at 0.4970 0.0654 0.6536; neighbours 1 Cr at 1.66 Å, 1 Mg at 1.92 Å
O ×1 at 0.5336 0.9505 0.3668; neighbours 1 Cr at 1.63 Å, 1 Mg at 2.00 Å
O ×1 at 0.2432 0.4079 0.7230; neighbours 1 Cr at 1.58 Å
O ×1 at 0.7890 0.6552 0.2396; neighbours 1 Cr at 1.58 Å
O ×1 at 0.8350 0.1733 0.7631; neighbours 1 O at 1.49 Å, 1 Cr at 1.81 Å, 1 Mg at 2.22 Å
O ×1 at 0.2107 0.8732 0.2003; neighbours 1 O at 1.32 Å, 1 Cr at 1.88 Å
O ×1 at 0.6839 0.2862 0.8671; neighbours 1 O at 1.49 Å, 1 Mg at 1.97 Å, 1 Cr at 2.00 Å
O ×1 at 0.2646 0.8168 0.0889; neighbours 1 O at 1.32 Å, 1 Mg at 2.31 Å, 1 Cr at 2.52 Å
O ×1 at 0.9753 0.7527 0.8942; neighbours 1 O at 1.20 Å, 1 Mg at 2.36 Å
O ×1 at 0.9994 0.3103 0.1029; neighbours 1 O at 1.21 Å
O ×1 at 0.1831 0.8319 0.5995; neighbours 1 O at 1.33 Å, 1 Mg at 2.07 Å
O ×1 at 0.0444 0.7997 0.5129; neighbours 1 O at 1.33 Å, 1 Mg at 2.06 Å
O ×1 at 0.7316 0.5139 0.5300; neighbours 1 O at 1.20 Å, 1 Mg at 2.50 Å
O ×1 at 0.9622 0.4010 0.4972; neighbours 1 O at 1.20 Å
O ×1 at 0.8012 0.6907 0.8618; neighbours 1 O at 1.20 Å
O ×1 at 0.1815 0.3939 0.0754; neighbours 1 O at 1.21 Å
Volume 179.3 Å³ per formula unit, formation energy -10.17 eV per formula unit